Crystal structures (computed, machine-learned potential, ±1.2 kcal/mol per atom)

LiV6O13
Space group P-1 (No. 2), 40 atoms in the conventional cell
Cell: a = 3.696 Å, b = 11.107 Å, c = 11.820 Å, α = 110.53 °, β = 90.28 °, γ = 99.48 °
Li ×2 at 0.8185 0.6323 0.2424; neighbours 5 O at 1.95–2.36 Å
V ×2 at 0.7723 0.5453 0.9240; neighbours 6 O at 1.62–2.63 Å
V ×2 at 0.2474 0.4984 0.3959; neighbours 6 O at 1.72–2.06 Å
V ×2 at 0.8985 0.8959 0.0398; neighbours 6 O at 1.74–2.02 Å, 1 V at 2.78 Å
V ×2 at 0.4302 0.8604 0.5202; neighbours 6 O at 1.65–2.32 Å
V ×2 at 0.9322 0.8573 0.7151; neighbours 6 O at 1.64–2.38 Å
V ×2 at 0.4308 0.8684 0.2281; neighbours 6 O at 1.64–2.32 Å
O ×2 at 0.7549 0.5095 0.0757; neighbours 3 V at 1.94–1.97 Å, 1 Li at 1.95 Å
O ×2 at 0.2497 0.4978 0.5651; neighbours 3 V at 1.90–2.00 Å
O ×2 at 0.9414 0.8814 0.5595; neighbours 3 V at 1.90–1.95 Å
O ×2 at 0.4302 0.8830 0.0627; neighbours 3 V at 1.74–2.02 Å
O ×2 at 0.9502 0.9100 0.2143; neighbours 4 V at 1.92–2.38 Å
O ×2 at 0.4554 0.9049 0.7014; neighbours 4 V at 1.94–2.32 Å
O ×2 at 0.7490 0.4963 0.7475; neighbours 2 V at 1.72–1.96 Å, 2 Li at 2.34–2.36 Å
O ×2 at 0.8504 0.7035 0.9654; neighbours 2 V at 1.62–1.98 Å
O ×2 at 0.3488 0.6996 0.4576; neighbours 2 V at 1.65–2.06 Å
O ×2 at 0.8510 0.6974 0.6750; neighbours 2 V at 1.64–2.00 Å
O ×2 at 0.3520 0.7093 0.1925; neighbours 2 V at 1.64–2.63 Å, 2 Li at 2.19–2.21 Å
O ×2 at 0.9621 0.9187 0.8929; neighbours 3 V at 1.85–1.97 Å
O ×2 at 0.4542 0.9135 0.3981; neighbours 3 V at 1.74–2.32 Å
Volume 223.6 Å³ per formula unit, formation energy −1131 kcal/mol

---

Ca2CoH2As2O8
Space group P2_1 (No. 4), 30 atoms in the conventional cell
Cell: a = 5.384 Å, b = 12.335 Å, c = 5.862 Å, β = 106.75 °
Ca ×2 at 0.4954 0.7658 0.8459; neighbours 5 O at 2.27–2.70 Å, 1 H at 2.30 Å
Ca ×2 at 0.0676 0.5617 0.0176; neighbours 1 H at 2.24 Å, 7 O at 2.34–2.76 Å
Co ×2 at 0.6626 0.9825 0.3639; neighbours 1 H at 1.64 Å, 4 O at 2.01–2.17 Å
As ×2 at 0.7320 0.5778 0.3631; neighbours 4 O at 1.65–1.76 Å
As ×2 at 0.8873 0.3332 0.7783; neighbours 4 O at 1.66–1.71 Å
H ×2 at 0.3163 0.5951 0.7785; neighbours 1 Co at 1.64 Å, 2 Ca at 2.24–2.30 Å
H ×2 at 0.9348 0.7148 0.5842; neighbours 1 O at 1.00 Å
O ×2 at 0.7108 0.4455 0.7961; neighbours 1 As at 1.70 Å, 1 Co at 2.01 Å, 1 Ca at 2.45 Å
O ×2 at 0.0221 0.9913 0.6060; neighbours 1 As at 1.67 Å, 1 Co at 2.05 Å, 1 Ca at 2.54 Å
O ×2 at 0.7346 0.6524 0.1294; neighbours 1 As at 1.65 Å, 2 Ca at 2.27–2.36 Å
O ×2 at 0.7927 0.6675 0.6067; neighbours 1 H at 1.00 Å, 1 As at 1.76 Å, 2 Ca at 2.70–2.76 Å
O ×2 at 0.5525 0.0175 0.6661; neighbours 1 As at 1.67 Å, 1 Co at 2.07 Å, 1 Ca at 2.39 Å
O ×2 at 0.8045 0.8839 0.1212; neighbours 1 As at 1.71 Å, 1 Co at 2.17 Å, 2 Ca at 2.44–2.50 Å
O ×2 at 0.1798 0.7768 0.4905; neighbours 1 As at 1.66 Å, 1 Ca at 2.28 Å
O ×2 at 0.8298 0.2462 0.9766; neighbours 1 As at 1.68 Å, 2 Ca at 2.29–2.34 Å
Volume 186.4 Å³ per formula unit, formation energy −644 kcal/mol

---

Ce4Ni
Space group I4_1/amd (No. 141), 20 atoms in the conventional cell, origin choice 2
Cell: a = 8.581 Å, c = 8.223 Å
Ce ×16 at 0.8003 0.7500 0.9633; neighbours 2 Ni at 2.68–3.27 Å, 13 Ce at 3.43–4.79 Å
Ni ×4 at 0.5000 0.2500 0.1250; neighbours 8 Ce at 2.68–3.27 Å
Volume 151.4 Å³ per formula unit, formation energy −7 kcal/mol